# Relaxed crystal structures (computed, machine-learned potential, ±0.03 eV/atom)

NaTlTi2O6
Space group P1 (No. 1), 10 atoms in the conventional cell
Cell: a = 5.300 Å, b = 5.369 Å, c = 5.371 Å, α = 89.62 °, β = 60.55 °, γ = 60.52 °
Na ×1 at 0.9575 0.0297 0.0263; neighbours 11 O at 2.24–2.99 Å
Ti ×1 at 0.4396 0.7923 0.2657; neighbours 6 O at 1.85–2.11 Å
Ti ×1 at 0.4353 0.2736 0.7861; neighbours 6 O at 1.87–2.04 Å
Tl ×1 at 0.9215 0.5301 0.5296; neighbours 10 O at 2.11–3.12 Å
O ×1 at 0.9562 0.0912 0.4811; neighbours 2 Ti at 1.88–2.04 Å, 2 Tl at 2.28–3.11 Å, 2 Na at 2.46–2.95 Å
O ×1 at 0.9573 0.4763 0.0907; neighbours 2 Ti at 1.87–2.05 Å, 2 Tl at 2.28–3.11 Å, 2 Na at 2.42–2.99 Å
O ×1 at 0.5428 0.0186 0.0213; neighbours 2 Ti at 1.85–1.93 Å, 1 Na at 2.24 Å, 2 Tl at 2.75–2.86 Å
O ×1 at 0.3269 0.5207 0.5254; neighbours 2 Ti at 2.02–2.11 Å, 1 Tl at 2.11 Å, 2 Na at 2.81–2.86 Å
O ×1 at 0.4762 0.5656 0.9597; neighbours 2 Ti at 1.92–1.98 Å, 2 Tl at 2.27–3.12 Å, 2 Na at 2.49–2.93 Å
O ×1 at 0.4805 0.9549 0.5673; neighbours 2 Ti at 1.93–2.00 Å, 1 Tl at 2.24 Å, 2 Na at 2.47–2.96 Å
Volume 110.1 Å³ per formula unit, formation energy -2.483 eV/atom

NaTmTi2O6
Space group Pmn2_1 (No. 31), 20 atoms in the conventional cell
Cell: a = 7.511 Å, b = 5.457 Å, c = 5.243 Å
Na ×2 at 0.0000 0.7159 0.4962; neighbours 9 O at 2.24–3.04 Å
Tm ×2 at 0.0000 0.1773 0.0166; neighbours 9 O at 2.24–3.12 Å
Ti ×4 at 0.7471 0.2656 0.5139; neighbours 6 O at 1.88–2.09 Å
O ×4 at 0.8037 0.4416 0.1869; neighbours 2 Ti at 1.88–2.01 Å, 1 Tm at 2.25 Å, 2 Na at 2.64–2.65 Å
O ×4 at 0.2090 0.9605 0.2814; neighbours 2 Ti at 1.89–2.09 Å, 1 Na at 2.35 Å, 2 Tm at 2.41–2.62 Å
O ×2 at 0.0000 0.7764 0.9196; neighbours 2 Ti at 1.93 Å, 2 Na at 2.24–3.04 Å, 1 Tm at 2.25 Å
O ×2 at 0.0000 0.2773 0.6032; neighbours 2 Ti at 1.96 Å, 2 Tm at 2.24–3.12 Å, 1 Na at 2.46 Å
Volume 107.5 Å³ per formula unit, formation energy -3.322 eV/atom

Na5TlO4
Space group Pbca (No. 61), 80 atoms in the conventional cell
Cell: a = 10.663 Å, b = 10.747 Å, c = 10.714 Å
Na ×8 at 0.6040 0.6604 0.6184; neighbours 4 O at 2.28–2.38 Å
Na ×8 at 0.6275 0.6192 0.3499; neighbours 4 O at 2.32–2.35 Å
Na ×8 at 0.1629 0.6171 0.6078; neighbours 4 O at 2.28–2.47 Å
Na ×8 at 0.3990 0.6499 0.1240; neighbours 4 O at 2.29–2.39 Å
Na ×8 at 0.3552 0.6077 0.3892; neighbours 4 O at 2.28–2.37 Å
Tl ×8 at 0.3832 0.6155 0.8508; neighbours 4 O at 2.13–2.19 Å
O ×8 at 0.0170 0.5071 0.7494; neighbours 1 Tl at 2.13 Å, 5 Na at 2.32–2.47 Å
O ×8 at 0.2621 0.7447 0.7528; neighbours 1 Tl at 2.17 Å, 5 Na at 2.31–2.37 Å
O ×8 at 0.4993 0.7442 0.9599; neighbours 1 Tl at 2.19 Å, 5 Na at 2.28–2.34 Å
O ×8 at 0.2568 0.5415 0.9905; neighbours 1 Tl at 2.17 Å, 5 Na at 2.28–2.39 Å
Volume 153.5 Å³ per formula unit, formation energy -1.407 eV/atom

NaTl3O6
Space group P1 (No. 1), 10 atoms in the conventional cell
Cell: a = 3.536 Å, b = 3.548 Å, c = 14.670 Å, α = 91.82 °, β = 92.04 °, γ = 102.02 °
Na ×1 at 0.3287 0.7820 0.1159; neighbours 8 O at 2.29–2.92 Å
Tl ×1 at 0.2488 0.0088 0.4770; neighbours 2 O at 2.90–2.95 Å
Tl ×1 at 0.6899 0.6292 0.6576; neighbours 3 O at 2.26–2.28 Å
Tl ×1 at 0.8068 0.3931 0.3119; neighbours 4 O at 2.23–2.64 Å
O ×1 at 0.4015 0.7900 0.2882; neighbours 4 Tl at 2.23–2.95 Å, 1 Na at 2.53 Å
O ×1 at 0.1008 0.2194 0.6626; neighbours 4 Tl at 2.26–2.90 Å
O ×1 at 0.2883 0.7147 0.9170; neighbours 1 O at 1.21 Å, 1 Na at 2.92 Å
O ×1 at 0.4842 0.9055 0.8625; neighbours 1 O at 1.21 Å
O ×1 at 0.7411 0.3461 0.0674; neighbours 1 O at 1.35 Å, 3 Na at 2.36–2.44 Å
O ×1 at 0.9100 0.2112 0.1398; neighbours 1 O at 1.35 Å, 3 Na at 2.29–2.36 Å, 1 Tl at 2.64 Å
Volume 179.7 Å³ per formula unit, formation energy -0.403 eV/atom

NaTlO
Space group P6_3mc (No. 186), 6 atoms in the conventional cell
Cell: a = 3.448 Å, c = 11.334 Å
Na ×2 at 0.6667 0.3333 0.8917; neighbours 3 O at 2.29 Å
Tl ×2 at 0.3333 0.6667 0.1160; neighbours 3 O at 2.44 Å
O ×2 at 0.0000 0.0000 0.9922; neighbours 3 Na at 2.29 Å, 3 Tl at 2.44 Å
Volume 58.4 Å³ per formula unit, formation energy -1.034 eV/atom

Na3TlO2
Space group Pnma (No. 62), 24 atoms in the conventional cell
Cell: a = 11.381 Å, b = 6.664 Å, c = 5.323 Å
Na ×8 at 0.1659 0.0026 0.7497; neighbours 3 O at 2.31–2.35 Å
Na ×4 at 0.4232 0.2500 0.7459; neighbours 3 O at 2.28–2.32 Å
Tl ×4 at 0.9094 0.7500 0.7380; neighbours 3 O at 2.30–2.33 Å
O ×4 at 0.7434 0.7500 0.4923; neighbours 5 Na at 2.28–2.35 Å, 1 Tl at 2.30 Å
O ×4 at 0.0000 0.5000 0.5000; neighbours 4 Na at 2.31 Å, 2 Tl at 2.33 Å
Volume 100.9 Å³ per formula unit, formation energy -1.264 eV/atom